Relaxed crystal structures (calculated, machine-learned potential, ±1.5 kcal/mol per atom)

PuHg2In
Space group Fm-3m (No. 225), 16 atoms in the conventional cell
Cell: a = 7.213 Å
Pu ×4 at 0.0000 0.0000 0.5000
In ×4 at 0.0000 0.0000 0.0000
Hg ×8 at 0.2500 0.2500 0.7500
Volume 93.8 Å³ per formula unit, formation energy -36 kcal/mol

Na6InTa3Si6O24
Space group P1 (No. 1), 40 atoms in the conventional cell
Cell: a = 8.928 Å, b = 8.949 Å, c = 8.955 Å, α = 60.10 °, β = 60.11 °, γ = 60.63 °
Na ×1 at 0.4960 0.9990 0.5106
Na ×1 at 0.9959 0.4868 0.0095
Na ×1 at 0.5834 0.7876 0.2466
Na ×1 at 0.3762 0.2393 0.7605
Na ×1 at 0.1298 0.2323 0.3808
Na ×1 at 0.8910 0.7620 0.5923
Ta ×1 at 0.6463 0.5600 0.6507
Ta ×1 at 0.8571 0.9340 0.8553
Ta ×1 at 0.3562 0.4369 0.3467
In ×1 at 0.1425 0.0625 0.1455
Si ×1 at 0.9633 0.7396 0.2496
Si ×1 at 0.0366 0.2636 0.7447
Si ×1 at 0.5399 0.7619 0.9469
Si ×1 at 0.2505 0.7525 0.5414
Si ×1 at 0.4666 0.2444 0.0480
Si ×1 at 0.7466 0.2422 0.4650
O ×1 at 0.4201 0.7151 0.5908
O ×1 at 0.7260 0.7526 0.9518
O ×1 at 0.5662 0.2690 0.4395
O ×1 at 0.2809 0.2619 0.0462
O ×1 at 0.1300 0.5486 0.2926
O ×1 at 0.9906 0.8931 0.2651
O ×1 at 0.8852 0.4538 0.6764
O ×1 at 0.9788 0.1019 0.7680
O ×1 at 0.5930 0.7415 0.7545
O ×1 at 0.0637 0.7693 0.7156
O ×1 at 0.4364 0.2483 0.2407
O ×1 at 0.9251 0.2468 0.2898
O ×1 at 0.4809 0.5905 0.1296
O ×1 at 0.2512 0.9311 0.3631
O ×1 at 0.5360 0.4128 0.8829
O ×1 at 0.7709 0.0573 0.6436
O ×1 at 0.3805 0.9474 0.9588
O ×1 at 0.2802 0.5795 0.4974
O ×1 at 0.6335 0.0600 0.0127
O ×1 at 0.6941 0.4073 0.5302
O ×1 at 0.7639 0.7258 0.4044
O ×1 at 0.9490 0.7722 0.0605
O ×1 at 0.2304 0.2566 0.5752
O ×1 at 0.0553 0.2528 0.9166
Volume 509.1 Å³ per formula unit, formation energy -2648 kcal/mol

KCeS2
Space group R-3m (No. 166), 12 atoms in the conventional cell
Cell: a = 4.201 Å, c = 21.771 Å
K ×3 at 0.0000 0.0000 0.5000
Ce ×3 at 0.6667 0.3333 0.3333
S ×6 at 0.6667 0.3333 0.5966
Volume 110.9 Å³ per formula unit, formation energy -199 kcal/mol

Lu5Pt2Sb
Space group I4/mcm (No. 140), 32 atoms in the conventional cell
Cell: a = 7.577 Å, c = 13.048 Å
Lu ×4 at 0.0000 0.0000 0.5000
Lu ×16 at 0.6554 0.1554 0.1406
Sb ×4 at 0.5000 0.5000 0.2500
Pt ×8 at 0.1391 0.6391 0.0000
Volume 187.3 Å³ per formula unit, formation energy -192 kcal/mol